# Crystal structures (computed, machine-learned potential, ±0.05 eV per atom)

### SrCaO2
Space group P4/mmm (No. 123), 4 atoms in the conventional cell
Cell: a = 3.524 Å, c = 4.981 Å
Sr ×1 at 0.5000 0.5000 0.0000; neighbours 6 O at 2.49 Å
Ca ×1 at 0.0000 0.0000 0.5000; neighbours 6 O at 2.49 Å
O ×1 at 0.0000 0.0000 0.0000; neighbours 2 Ca at 2.49 Å, 4 Sr at 2.49 Å
O ×1 at 0.5000 0.5000 0.5000; neighbours 2 Sr at 2.49 Å, 4 Ca at 2.49 Å
Volume 61.9 Å³ per formula unit, formation energy -12.53 eV per formula unit

### MgPtSb
Space group F-43m (No. 216), 12 atoms in the conventional cell
Cell: a = 6.239 Å
Mg ×4 at 0.0000 0.0000 0.5000; neighbours 4 Pt at 2.70 Å, 6 Sb at 3.12 Å
Sb ×4 at 0.0000 0.0000 0.0000; neighbours 4 Pt at 2.70 Å, 6 Mg at 3.12 Å
Pt ×4 at 0.7500 0.2500 0.2500; neighbours 4 Sb at 2.70 Å, 4 Mg at 2.70 Å
Volume 60.7 Å³ per formula unit, formation energy -2.16 eV per formula unit